## Crystal structures (computed, ±0.05 eV per atom)

### SrHfRe2
Space group F-43m (No. 216), 16 atoms in the conventional cell
Cell: a = 6.707 Å
Sr ×4 at 0.5000 0.5000 0.5000; neighbours 10 Re at 2.90–3.35 Å, 4 Hf at 2.90 Å, 12 Sr at 4.74 Å
Hf ×4 at 0.7500 0.2500 0.2500; neighbours 10 Re at 2.90–3.35 Å, 4 Sr at 2.90 Å
Re ×4 at 0.2500 0.7500 0.7500; neighbours 4 Re at 2.90 Å, 4 Sr at 2.90 Å, 6 Hf at 3.35 Å
Re ×4 at 0.0000 0.5000 0.5000; neighbours 4 Re at 2.90 Å, 4 Hf at 2.90 Å, 6 Sr at 3.35 Å
Volume 75.4 Å³ per formula unit, formation energy 3.61 eV per formula unit
Same arrangement of atoms: KMoRu2

### Mg6MnCO8
Space group Amm2 (No. 38), 32 atoms in the conventional cell
Cell: a = 8.934 Å, b = 5.895 Å, c = 5.861 Å
Mg ×2 at 0.5000 0.0000 0.4942; neighbours 6 O at 2.08–2.32 Å
Mg ×2 at 0.0000 0.0000 0.4833; neighbours 6 O at 2.11–2.22 Å
Mg ×8 at 0.7460 0.2494 0.7449; neighbours 6 O at 2.08–2.34 Å
Mn ×2 at 0.5000 0.0000 0.9951; neighbours 6 O at 2.08–2.11 Å
C ×2 at 0.0000 0.0000 0.9525; neighbours 2 O at 1.36 Å
O ×4 at 0.7358 0.0000 0.9960; neighbours 4 Mg at 2.08 Å, 1 Mn at 2.11 Å
O ×4 at 0.7600 0.0000 0.4933; neighbours 6 Mg at 2.08–2.32 Å
O ×4 at 0.5000 0.2495 0.7446; neighbours 4 Mg at 2.08–2.20 Å, 2 Mn at 2.08 Å
O ×4 at 0.0000 0.1844 0.8138; neighbours 1 C at 1.36 Å, 4 Mg at 2.11–2.34 Å
Volume 154.3 Å³ per formula unit, formation energy -39.69 eV per formula unit

### LaTa3Si3S3O24
Space group P1 (No. 1), 102 atoms in the conventional cell
Cell: a = 8.857 Å, b = 8.895 Å, c = 21.680 Å, α = 88.28 °, β = 88.85 °, γ = 60.68 °
La: neighbours 6 O at 2.19–2.60 Å
Ta: neighbours 6 O at 1.82–2.28 Å
Si: neighbours 4 O at 1.55–1.68 Å
S: neighbours 4 O at 1.42–1.54 Å
O: neighbours 0 to 1 S at 1.42–1.54 Å, 0 to 1 La at 2.19–2.60 Å, 0 to 1 Si at 1.55–1.68 Å, 0 to 1 Ta at 1.82–2.28 Å
Volume 496.2 Å³ per formula unit, formation energy -86.96 eV per formula unit

### Cr3FeO6
Space group P1 (No. 1), 80 atoms in the conventional cell
Cell: a = 8.499 Å, b = 10.016 Å, c = 10.239 Å, α = 90.69 °, β = 94.94 °, γ = 98.46 °
Cr: neighbours 4 to 6 O at 1.73–2.39 Å, 0 to 1 Fe at 2.59 Å, 0 to 2 Cr at 2.54–2.56 Å
Fe: neighbours 5 to 6 O at 1.88–2.55 Å, 0 to 1 Cr at 2.59 Å
O: neighbours 1 to 5 Cr at 1.73–2.39 Å, 0 to 3 Fe at 1.88–2.55 Å
Volume 107.3 Å³ per formula unit, formation energy -18.74 eV per formula unit

### Li5Co2MnO8
Space group P1 (No. 1), 16 atoms in the conventional cell
Cell: a = 2.815 Å, b = 6.280 Å, c = 7.572 Å, α = 86.42 °, β = 79.39 °, γ = 77.13 °
Li ×1 at 0.1349 0.1306 0.6172; neighbours 6 O at 1.95–2.18 Å
Li ×1 at 0.3714 0.3754 0.8843; neighbours 6 O at 1.95–2.20 Å
Li ×1 at 0.6329 0.6049 0.1269; neighbours 6 O at 2.01–2.16 Å
Li ×1 at 0.8700 0.8884 0.3756; neighbours 6 O at 2.03–2.14 Å
Li ×1 at 0.2446 0.2528 0.2507; neighbours 6 O at 2.00–2.05 Å
Mn ×1 at 0.9941 0.0070 0.0056; neighbours 6 O at 1.78–1.99 Å, 2 Mn at 2.81 Å
Co ×1 at 0.4980 0.4950 0.4945; neighbours 6 O at 1.78–1.95 Å
Co ×1 at 0.7498 0.7485 0.7486; neighbours 6 O at 1.89–1.92 Å
O ×1 at 0.1885 0.7011 0.9196; neighbours 2 Co at 1.92 Å, 1 Mn at 1.99 Å, 3 Li at 2.02–2.16 Å
O ×1 at 0.4497 0.9368 0.1669; neighbours 2 Mn at 1.89 Å, 4 Li at 2.05–2.11 Å
O ×1 at 0.6767 0.2111 0.4464; neighbours 1 Co at 1.78 Å, 5 Li at 1.95–2.06 Å
O ×1 at 0.9283 0.4582 0.6683; neighbours 3 Co at 1.89–1.93 Å, 3 Li at 2.05–2.20 Å
O ×1 at 0.0572 0.5613 0.3354; neighbours 2 Co at 1.85–1.91 Å, 4 Li at 2.00–2.12 Å
O ×1 at 0.3108 0.7947 0.5784; neighbours 3 Co at 1.91–1.95 Å, 3 Li at 2.08–2.14 Å
O ×1 at 0.5645 0.0434 0.8277; neighbours 1 Co at 1.91 Å, 2 Mn at 1.94 Å, 3 Li at 2.09–2.18 Å
O ×1 at 0.8285 0.2908 0.0538; neighbours 1 Mn at 1.78 Å, 5 Li at 1.95–2.05 Å
Volume 128.2 Å³ per formula unit, formation energy -30.14 eV per formula unit

### NiNd3GaSe7
Space group P6_3 (No. 173), 24 atoms in the conventional cell
Cell: a = 10.104 Å, c = 6.431 Å
Nd ×6 at 0.3754 0.2139 0.7233; neighbours 9 Se at 2.90–3.93 Å
Ga ×2 at 0.6667 0.3333 0.3040; neighbours 4 Se at 2.37–2.39 Å
Ni ×2 at 0.0000 0.0000 0.4049; neighbours 6 Se at 2.56–2.65 Å
Se ×6 at 0.5232 0.0826 0.4492; neighbours 1 Ga at 2.39 Å, 4 Nd at 2.95–3.90 Å
Se ×2 at 0.6667 0.3333 0.9358; neighbours 1 Ga at 2.37 Å, 3 Nd at 2.90 Å
Se ×6 at 0.1312 0.8973 0.6430; neighbours 2 Ni at 2.56–2.65 Å, 4 Nd at 2.91–3.93 Å
Volume 284.3 Å³ per formula unit, formation energy -19.26 eV per formula unit